# Crystal structures (calculated, from a machine-learned potential, ±0.05 eV/atom)

### Mg6CoSi
Space group Amm2 (No. 38), 16 atoms in the conventional cell
Cell: a = 4.718 Å, b = 6.110 Å, c = 10.359 Å
Mg ×4 at 0.0000 0.7483 0.0849; neighbours 8 Mg at 2.95–3.08 Å, 2 Si at 2.98–3.03 Å, 2 Co at 2.99–3.03 Å
Mg ×4 at 0.5000 0.7582 0.9118; neighbours 8 Mg at 2.87–3.16 Å, 2 Co at 2.90 Å, 2 Si at 2.96 Å
Mg ×2 at 0.5000 0.5000 0.1741; neighbours 10 Mg at 2.87–3.14 Å, 2 Co at 2.88 Å
Mg ×2 at 0.5000 0.5000 0.6694; neighbours 2 Si at 2.90 Å, 10 Mg at 2.95–3.06 Å
Co ×2 at 0.0000 0.5000 0.3335; neighbours 10 Mg at 2.88–3.03 Å, 2 Si at 3.06 Å
Si ×2 at 0.0000 0.5000 0.8316; neighbours 10 Mg at 2.90–3.03 Å, 2 Co at 3.06 Å
Volume 149.3 Å³ per formula unit, formation energy 0.137 eV/atom

### K3GaCl6
Space group Fm-3m (No. 225), 40 atoms in the conventional cell
Cell: a = 10.420 Å
K ×8 at 0.2500 0.2500 0.2500; neighbours 12 Cl at 3.69 Å
K ×4 at 0.0000 0.5000 0.5000; neighbours 6 Cl at 2.87 Å
Ga ×4 at 0.0000 0.0000 0.5000; neighbours 6 Cl at 2.34 Å
Cl ×24 at 0.7247 0.5000 0.5000; neighbours 1 Ga at 2.34 Å, 5 K at 2.87–3.69 Å
Volume 282.8 Å³ per formula unit, formation energy -1.866 eV/atom

### SrCuO3
Space group Pmmm (No. 47), 15 atoms in the conventional cell
Cell: a = 3.819 Å, b = 5.324 Å, c = 8.411 Å
Sr ×2 at 0.0000 0.5000 0.6961; neighbours 11 O at 2.56–2.85 Å
Sr ×1 at 0.0000 0.0000 0.0000; neighbours 12 O at 2.59–2.73 Å
Cu ×1 at 0.5000 0.5000 0.0000; neighbours 6 O at 1.91–1.95 Å
Cu ×2 at 0.5000 0.0000 0.6663; neighbours 6 O at 1.92 Å
O ×1 at 0.0000 0.5000 0.0000; neighbours 2 Cu at 1.91 Å, 4 Sr at 2.56–2.66 Å
O ×2 at 0.0000 0.0000 0.6925; neighbours 2 Cu at 1.92 Å, 3 Sr at 2.59–2.66 Å
O ×4 at 0.5000 0.2503 0.8299; neighbours 2 Cu at 1.92–1.95 Å, 4 Sr at 2.58–2.73 Å
O ×2 at 0.5000 0.2499 0.5000; neighbours 2 Cu at 1.93 Å, 4 Sr at 2.85 Å
Volume 57.0 Å³ per formula unit, formation energy -1.428 eV/atom